# Polymorphs of MgIn (computed, from a machine-learned potential, ±0.3 kcal/mol)

A) Pmma, 45.3 Å³ per formula unit, energy above the lowest 1.1 kcal/mol
   Mg: 8 In at 3.10–3.16 Å, 4 Mg at 3.25–3.28 Å
   In: 8 Mg at 3.10–3.16 Å, 4 In at 3.25–3.30 Å

B) P4/mmm, 44.9 Å³ per formula unit, energy above the lowest 0.0 kcal/mol
   Mg: 8 In at 3.14 Å, 4 Mg at 3.21 Å
   In: 8 Mg at 3.14 Å, 4 In at 3.21 Å

C) Pm-3m, 45.4 Å³ per formula unit, energy above the lowest 1.6 kcal/mol
   Mg: 8 In at 3.09 Å
   In: 8 Mg at 3.09 Å

D) R-3m, 45.8 Å³ per formula unit, energy above the lowest 0.8 kcal/mol
   Mg: 6 In at 3.06 Å, 6 Mg at 3.34 Å
   In: 6 Mg at 3.06 Å, 6 In at 3.34 Å

# Polymorphs of MgIn2S4 (±1.1 kcal/mol)

a) Pnma, 152.1 Å³ per formula unit, relative energy 10.5 kcal/mol; a = 12.814 Å, b = 7.552 Å, c = 6.286 Å
   Mg: 4 S at 2.38–2.44 Å
   In: 6 S at 2.53–2.75 Å
   S: 1 Mg at 2.38–2.44 Å, 3 In at 2.53–2.75 Å

b) Fd-3m, 153.4 Å³ per formula unit, relative energy 0.0 kcal/mol; a = 10.707 Å
   Mg: 4 S at 2.45 Å
   In: 6 S at 2.60 Å
   S: 1 Mg at 2.45 Å, 3 In at 2.60 Å

c) Cmc2_1, 153.2 Å³ per formula unit, relative energy 10.8 kcal/mol; a = 7.888 Å, b = 12.553 Å, c = 12.381 Å
   Mg: 4 to 6 S at 2.39–2.82 Å
   In: 4 to 6 S at 2.42–2.69 Å
   S: 2 to 4 In at 2.42–2.69 Å, 0 to 2 Mg at 2.39–2.82 Å

# Polymorphs of MgIn2V2O8 (±7 meV/atom)

1) P1, 151.5 Å³ per formula unit, relative energy 73 meV/atom; a = 5.067 Å, b = 5.073 Å, c = 6.120 Å, α = 82.5 °, β = 83.8 °, γ = 77.0 °
   Mg: 4 O at 1.90–1.98 Å
   V: 6 O at 1.78–2.09 Å
   In: 5 to 6 O at 2.03–2.31 Å
   O: 1 to 2 V at 1.78–2.09 Å, 1 to 2 In at 2.03–2.31 Å, 0 to 1 Mg at 1.90–1.98 Å

2) P1, 144.6 Å³ per formula unit, relative energy 90 meV/atom; a = 4.861 Å, b = 5.065 Å, c = 5.879 Å, α = 90.6 °, β = 91.7 °, γ = 90.2 °
   Mg: 6 O at 1.99–2.09 Å
   V: 6 O at 1.70–2.33 Å
   In: 6 O at 2.09–2.33 Å
   O: 1 to 2 V at 1.70–2.33 Å, 0 to 1 Mg at 1.99–2.09 Å, 1 to 2 In at 2.09–2.33 Å

3) P2, 152.1 Å³ per formula unit, relative energy 0 meV/atom; a = 4.905 Å, b = 6.132 Å, c = 5.137 Å, β = 100.2 °
   Mg: 6 O at 1.97–2.13 Å
   V: 6 O at 1.81–2.17 Å
   In: 4 to 6 O at 2.01–2.18 Å
   O: 1 to 2 V at 1.81–2.17 Å, 1 to 2 In at 2.01–2.18 Å, 0 to 1 Mg at 1.97–2.13 Å

4) P1, 207.6 Å³ per formula unit, relative energy 112 meV/atom; a = 5.116 Å, b = 5.474 Å, c = 8.275 Å, α = 77.7 °, β = 84.9 °, γ = 66.5 °
   Mg: 3 O at 1.95–2.09 Å
   V: 4 O at 1.65–1.78 Å
   In: 3 to 6 O at 2.11–2.22 Å
   O: 1 V at 1.65–1.78 Å, 1 to 2 In at 2.11–2.22 Å, 0 to 1 Mg at 1.95–2.09 Å